Isostructural Ba2YL7, L = F, Cl and Br, P2_1/c (No. 14) (calculated, machine-learned potential, ±0.7 kcal/mol per atom)

| compound | a (Å) | b (Å) | c (Å) | β (°) | volume per formula unit (Å³) | L–Y distance (Å) | energy of formation (kcal/mol) |
| --- | --- | --- | --- | --- | --- | --- | --- |
| Ba2YF7 | 5.753 | 12.967 | 8.738 | 90.6 | 163.0 | 2.19 | -997 |
| Ba2YCl7 | 6.763 | 15.424 | 10.443 | 90.6 | 272.3 | 2.66 | -664 |
| Ba2YBr7 | 7.137 | 16.222 | 11.003 | 90.6 | 318.4 | 2.81 | -557 |